# Crystal structure (computed, ±3 kJ/mol per atom)

### NaLaFeWO6
Space group P2_1 (No. 4), 20 atoms in the conventional cell
Cell: a = 5.532 Å, b = 5.495 Å, c = 7.934 Å, β = 90.37 °
Na ×2 at 0.2461 0.5568 0.9996; neighbours 9 O at 2.36–3.02 Å
La ×2 at 0.2552 0.5007 0.5012; neighbours 12 O at 2.39–3.33 Å
Fe ×2 at 0.2513 0.0308 0.7564; neighbours 6 O at 2.06–2.15 Å
W ×2 at 0.2454 0.0345 0.2311; neighbours 6 O at 1.81–2.10 Å
O ×2 at 0.5175 0.2488 0.2996; neighbours 1 W at 1.98 Å, 1 Fe at 2.06 Å, 2 La at 2.43–2.57 Å, 1 Na at 2.91 Å
O ×2 at 0.5427 0.2700 0.7006; neighbours 1 W at 1.94 Å, 1 Fe at 2.13 Å, 2 La at 2.45–2.57 Å, 1 Na at 2.89 Å
O ×2 at 0.0592 0.3195 0.2185; neighbours 1 W at 1.88 Å, 1 Fe at 2.08 Å, 2 Na at 2.41–2.81 Å, 2 La at 2.68–3.33 Å
O ×2 at 0.0284 0.3360 0.7798; neighbours 1 W at 1.87 Å, 1 Fe at 2.09 Å, 2 Na at 2.44–2.79 Å, 2 La at 2.70–3.28 Å
O ×2 at 0.1745 0.0474 0.4906; neighbours 1 W at 2.10 Å, 1 Fe at 2.15 Å, 4 La at 2.39–3.17 Å
O ×2 at 0.3290 0.0139 0.0117; neighbours 1 W at 1.81 Å, 1 Fe at 2.07 Å, 3 Na at 2.36–3.02 Å
Volume 120.6 Å³ per formula unit, formation energy -2480 kJ/mol